## Crystal structures of BeH8SO8 (calculated, from a machine-learned potential, ±3 kcal/mol)

A) I-4c2, 170.2 Å³ per formula unit, energy above the lowest 0.0 kcal/mol
   Be: 4 O at 1.61 Å
   H: 1 O at 0.98 Å
   H: 1 O at 0.99 Å
   S: 4 O at 1.47 Å
   O: 2 H at 0.98 Å, 1 Be at 1.61 Å
   O: 1 S at 1.47 Å

B) I-4c2, 170.8 Å³ per formula unit, energy above the lowest 0.0 kcal/mol
   Be: 4 O at 1.61 Å
   H: 1 O at 0.98 Å
   H: 1 O at 0.99 Å
   S: 4 O at 1.47 Å
   O: 2 H at 0.98 Å, 1 Be at 1.61 Å
   O: 1 S at 1.47 Å

## Crystal structures of BeH4NF3 (±1.4 kcal/mol)

1) P2_1/c, 83.9 Å³ per formula unit, relative energy 0.0 kcal/mol; a = 5.679 Å, b = 4.557 Å, c = 14.153 Å, β = 113.5 °
   Be: 4 F at 1.50–1.59 Å
   H: 1 N at 1.02 Å
   N: 4 H at 1.02 Å
   F: 1 to 2 Be at 1.50–1.59 Å

2) P2_12_12_1, 81.8 Å³ per formula unit, relative energy 0.0 kcal/mol; a = 4.544 Å, b = 5.525 Å, c = 13.040 Å
   Be: 4 F at 1.51–1.59 Å
   H: 1 N at 1.02 Å
   N: 4 H at 1.02 Å
   F: 1 to 2 Be at 1.51–1.59 Å

## Crystal structures of Be17Hf2 (±12 kJ/mol)

A) P6_3/mmc, 174.9 Å³ per formula unit, relative energy 1.2 kJ/mol
   Hf: 18 to 20 Be at 2.59–2.86 Å, 3 to 5 Hf at 3.54–4.31 Å
   Be: 7 to 13 Be at 2.10–2.40 Å, 1 to 3 Hf at 2.59–2.86 Å
B) P6_3/mmc, 175.0 Å³ per formula unit, relative energy 4.1 kJ/mol
   Hf: 18 to 20 Be at 2.59–2.86 Å, 3 to 5 Hf at 3.64–4.30 Å
   Be: 9 to 13 Be at 2.10–2.39 Å, 1 to 3 Hf at 2.59–2.86 Å
C) R-3m, 174.8 Å³ per formula unit, relative energy 0.0 kJ/mol
   Hf: 19 Be at 2.62–2.85 Å, 4 Hf at 3.53–4.31 Å
   Be: 9 to 13 Be at 2.11–2.40 Å, 1 to 3 Hf at 2.62–2.85 Å